## Crystal structures (computed, ±0.03 eV per atom)

### TbCO3
Space group P2_1/m (No. 11), 20 atoms in the conventional cell
Cell: a = 5.270 Å, b = 4.847 Å, c = 7.976 Å, β = 90.25 °
Tb ×2; neighbours 9 O at 2.30–2.60 Å
Tb ×2; neighbours 9 O at 2.29–2.53 Å
C ×2; neighbours 3 O at 1.37–1.40 Å, 1 C at 1.57 Å
C ×2; neighbours 3 O at 1.37–1.40 Å, 1 C at 1.57 Å
O ×4; neighbours 1 C at 1.37 Å, 3 Tb at 2.35–2.55 Å
O ×2; neighbours 1 C at 1.40 Å, 3 Tb at 2.29–2.51 Å
O ×2; neighbours 1 C at 1.37 Å, 3 Tb at 2.30–2.60 Å
O ×4; neighbours 1 C at 1.40 Å, 3 Tb at 2.33–2.41 Å
Volume 50.9 Å³ per formula unit, formation energy -13.13 eV per formula unit

### TcC5O5
Space group C2/c (No. 15), 88 atoms in the conventional cell
Cell: a = 17.455 Å, b = 6.886 Å, c = 14.365 Å, β = 126.06 °
Tc ×8; neighbours 5 C at 1.94–2.00 Å, 1 Tc at 3.04 Å
C ×8; neighbours 1 O at 1.14 Å, 1 Tc at 1.99 Å
C ×8; neighbours 1 O at 1.14 Å, 1 Tc at 1.99 Å
C ×8; neighbours 1 O at 1.14 Å, 1 Tc at 2.00 Å
C ×8; neighbours 1 O at 1.14 Å, 1 Tc at 1.94 Å
C ×8; neighbours 1 O at 1.14 Å, 1 Tc at 1.99 Å
O ×8; neighbours 1 C at 1.14 Å
O ×8; neighbours 1 C at 1.14 Å
O ×8; neighbours 1 C at 1.14 Å
O ×8; neighbours 1 C at 1.14 Å
O ×8; neighbours 1 C at 1.14 Å
Volume 174.5 Å³ per formula unit, formation energy -8.86 eV per formula unit

### Ti2C2O9
Space group Cmc2_1 (No. 36), 104 atoms in the conventional cell
Cell: a = 15.914 Å, b = 10.164 Å, c = 9.708 Å
Ti ×8; neighbours 6 O at 1.70–2.15 Å
Ti ×8; neighbours 6 O at 1.76–2.18 Å
C ×4; neighbours 2 O at 1.25 Å, 1 C at 1.53 Å
C ×4; neighbours 2 O at 1.25 Å, 1 C at 1.54 Å
C ×4; neighbours 2 O at 1.25 Å, 1 C at 1.53 Å
C ×4; neighbours 2 O at 1.25 Å, 1 C at 1.54 Å
O ×8; neighbours 1 C at 1.25 Å, 1 Ti at 2.03 Å
O ×8; neighbours 1 C at 1.25 Å, 1 Ti at 2.03 Å
O ×8; neighbours 1 C at 1.25 Å, 1 Ti at 2.10 Å
O ×8; neighbours 1 C at 1.25 Å, 1 Ti at 2.14 Å
O ×8; neighbours 2 Ti at 1.76–1.86 Å
O ×8; neighbours 1 O at 1.33 Å, 2 Ti at 2.00–2.18 Å
O ×8; neighbours 2 Ti at 1.70–1.96 Å
O ×8; neighbours 1 O at 1.33 Å, 1 Ti at 2.15 Å
O ×8; neighbours 1 Ti at 1.83 Å
Volume 196.3 Å³ per formula unit, formation energy -21.64 eV per formula unit

### Tl4CO5
Space group Cc (No. 9), 40 atoms in the conventional cell
Cell: a = 13.376 Å, b = 7.576 Å, c = 8.102 Å, β = 112.16 °
Tl ×4; neighbours 3 O at 2.32–3.02 Å
Tl ×4; neighbours 3 O at 2.49–2.78 Å
Tl ×4; neighbours 5 O at 2.09–2.81 Å
Tl ×4; neighbours 3 O at 2.33–2.75 Å
C ×4; neighbours 3 O at 1.25–1.31 Å
O ×4; neighbours 3 Tl at 2.09–2.33 Å
O ×4; neighbours 4 Tl at 2.11–2.49 Å
O ×4; neighbours 1 C at 1.30 Å, 3 Tl at 2.33–2.75 Å
O ×4; neighbours 1 C at 1.25 Å, 3 Tl at 2.78–3.02 Å
O ×4; neighbours 1 C at 1.31 Å, 1 Tl at 2.15 Å
Volume 190.1 Å³ per formula unit, formation energy -8.81 eV per formula unit

## Crystal structures (±4 kJ/mol per atom)

TlC4O10
Space group P-1 (No. 2), 30 atoms in the conventional cell
Cell: a = 4.986 Å, b = 8.992 Å, c = 11.762 Å, α = 98.18 °, β = 99.90 °, γ = 94.24 °
Tl ×2 at 0.6312 0.5813 0.8520; neighbours 4 O at 2.52–2.93 Å
C ×2 at 0.8710 0.3550 0.5784; neighbours 2 O at 1.16 Å
C ×2 at 0.6656 0.9050 0.5973; neighbours 2 O at 1.16 Å
C ×2 at 0.1802 0.9623 0.8594; neighbours 2 O at 1.16 Å
C ×2 at 0.2595 0.7944 0.0962; neighbours 2 O at 1.16 Å
O ×2 at 0.0617 0.3392 0.5354; neighbours 1 C at 1.16 Å
O ×2 at 0.6785 0.3710 0.6202; neighbours 1 C at 1.16 Å
O ×2 at 0.5463 0.8064 0.6271; neighbours 1 C at 1.16 Å
O ×2 at 0.7838 0.0046 0.5681; neighbours 1 C at 1.16 Å
O ×2 at 0.1247 0.8732 0.7756; neighbours 1 C at 1.16 Å
O ×2 at 0.2355 0.0513 0.9440; neighbours 1 C at 1.16 Å
O ×2 at 0.3136 0.8637 0.1895; neighbours 1 C at 1.16 Å
O ×2 at 0.2080 0.7305 0.0010; neighbours 1 C at 1.16 Å
O ×2 at 0.0865 0.4254 0.8364; neighbours 1 O at 1.33 Å, 2 Tl at 2.77–2.93 Å
O ×2 at 0.3004 0.3955 0.9116; neighbours 1 O at 1.33 Å, 2 Tl at 2.52–2.72 Å
Volume 255.8 Å³ per formula unit, formation energy -1689 kJ/mol

Tl5C4O6
Space group Aea2 (No. 41), 120 atoms in the conventional cell
Cell: a = 13.715 Å, b = 11.665 Å, c = 13.601 Å
Tl ×8 at 0.6773 0.2957 0.9958; neighbours 5 O at 2.66–2.88 Å
Tl ×8 at 0.9407 0.3730 0.8169; neighbours 2 O at 2.53–2.57 Å
Tl ×8 at 0.0709 0.5827 0.1569; neighbours 1 C at 2.15 Å, 3 O at 2.31–2.55 Å, 1 Tl at 2.74 Å
Tl ×8 at 0.8390 0.5904 0.3462; neighbours 3 O at 2.46–2.79 Å, 1 C at 2.70 Å
Tl ×8 at 0.1647 0.4148 0.6704; neighbours 3 O at 2.44–3.00 Å
C ×8 at 0.9498 0.2095 0.0094; neighbours 3 O at 1.28–1.30 Å
C ×8 at 0.7573 0.2847 0.7758; neighbours 1 C at 1.25 Å, 1 Tl at 2.70 Å
C ×8 at 0.1892 0.6704 0.2279; neighbours 1 C at 1.25 Å, 1 Tl at 2.15 Å
C ×8 at 0.8531 0.5353 0.9925; neighbours 3 O at 1.27–1.30 Å
O ×8 at 0.8924 0.4337 0.9916; neighbours 1 C at 1.30 Å, 2 Tl at 2.31–2.57 Å
O ×8 at 0.8597 0.1757 0.0106; neighbours 1 C at 1.30 Å, 3 Tl at 2.44–2.87 Å
O ×8 at 0.0081 0.7619 0.0901; neighbours 1 C at 1.29 Å, 3 Tl at 2.44–3.00 Å
O ×8 at 0.9958 0.2104 0.9273; neighbours 1 C at 1.28 Å, 3 Tl at 2.53–2.79 Å
O ×8 at 0.6623 0.0885 0.9123; neighbours 1 C at 1.27 Å, 2 Tl at 2.58–2.68 Å
O ×8 at 0.3327 0.9203 0.0767; neighbours 1 C at 1.29 Å, 3 Tl at 2.55–2.75 Å
Volume 272.0 Å³ per formula unit, formation energy -926 kJ/mol

TlCO2
Space group P2_1/c (No. 14), 16 atoms in the conventional cell
Cell: a = 6.593 Å, b = 5.736 Å, c = 6.622 Å, β = 98.13 °
Tl ×4 at 0.3146 0.4415 0.1762; neighbours 7 O at 2.66–3.12 Å
C ×4 at 0.0714 0.5967 0.5533; neighbours 2 O at 1.25 Å, 1 C at 1.56 Å
O ×4 at 0.9871 0.7611 0.6362; neighbours 1 C at 1.26 Å, 3 Tl at 2.74–2.85 Å
O ×4 at 0.2601 0.9230 0.0486; neighbours 1 C at 1.25 Å, 4 Tl at 2.66–3.12 Å
Volume 62.0 Å³ per formula unit, formation energy -431 kJ/mol

Tl4UC3O11
Space group C2/c (No. 15), 76 atoms in the conventional cell
Cell: a = 10.538 Å, b = 9.268 Å, c = 12.696 Å, β = 95.41 °
U ×4 at 0.0000 0.8068 0.7500; neighbours 8 O at 1.82–2.44 Å
Tl ×8 at 0.3164 0.6538 0.6471; neighbours 6 O at 2.77–3.01 Å
Tl ×8 at 0.8973 0.3196 0.9518; neighbours 7 O at 2.80–3.13 Å
C ×8 at 0.6146 0.4649 0.5880; neighbours 3 O at 1.25–1.30 Å
C ×4 at 0.0000 0.5015 0.2500; neighbours 3 O at 1.26–1.30 Å
O ×8 at 0.6748 0.5319 0.5233; neighbours 1 C at 1.25 Å, 3 Tl at 2.77–2.94 Å
O ×4 at 0.0000 0.6370 0.2500; neighbours 1 C at 1.26 Å, 4 Tl at 2.90–2.95 Å
O ×8 at 0.8418 0.8066 0.6797; neighbours 1 U at 1.82 Å, 1 Tl at 2.89 Å
O ×8 at 0.9554 0.5749 0.8244; neighbours 1 C at 1.30 Å, 1 U at 2.41 Å, 2 Tl at 2.96–3.01 Å
O ×8 at 0.9021 0.8254 0.9154; neighbours 1 C at 1.30 Å, 1 U at 2.43 Å, 2 Tl at 2.85–2.91 Å
O ×8 at 0.4372 0.5283 0.8349; neighbours 1 C at 1.30 Å, 1 U at 2.44 Å, 3 Tl at 2.83–3.13 Å
Volume 308.6 Å³ per formula unit, formation energy -3149 kJ/mol

TmCO4
Space group P2_12_12_1 (No. 19), 24 atoms in the conventional cell
Cell: a = 4.712 Å, b = 7.033 Å, c = 8.585 Å
Tm ×4 at 0.0337 0.1317 0.6648; neighbours 9 O at 2.20–2.80 Å
C ×4 at 0.0124 0.0414 0.3349; neighbours 3 O at 1.27–1.29 Å
O ×4 at 0.9721 0.3173 0.8685; neighbours 2 Tm at 2.20–2.23 Å
O ×4 at 0.5435 0.0648 0.7196; neighbours 1 C at 1.27 Å, 2 Tm at 2.40–2.49 Å
O ×4 at 0.7750 0.4299 0.6292; neighbours 1 C at 1.29 Å, 3 Tm at 2.44–2.80 Å
O ×4 at 0.3212 0.3825 0.5789; neighbours 1 C at 1.28 Å, 2 Tm at 2.32–2.34 Å
Volume 71.1 Å³ per formula unit, formation energy -1303 kJ/mol

UCO5
Space group Pmmn (No. 59), 14 atoms in the conventional cell, origin choice 2
Cell: a = 4.824 Å, b = 9.114 Å, c = 4.293 Å
U ×2 at 0.2500 0.2500 0.2318; neighbours 8 O at 1.76–2.55 Å
C ×2 at 0.2500 0.7500 0.1527; neighbours 3 O at 1.27–1.29 Å
O ×4 at 0.9866 0.2500 0.7181; neighbours 1 C at 1.27 Å, 2 U at 2.44–2.55 Å
O ×4 at 0.2500 0.4434 0.2288; neighbours 1 U at 1.76 Å
O ×2 at 0.2500 0.7500 0.8516; neighbours 1 C at 1.29 Å, 2 U at 2.44 Å
Volume 94.4 Å³ per formula unit, formation energy -1714 kJ/mol

UC2O7
Space group Cc (No. 9), 40 atoms in the conventional cell
Cell: a = 12.967 Å, b = 3.445 Å, c = 14.634 Å, β = 115.91 °
U ×4 at 0.6233 0.6271 0.5014; neighbours 7 O at 1.86–2.81 Å
C ×4 at 0.7935 0.5628 0.3445; neighbours 2 O at 1.16 Å
C ×4 at 0.9443 0.6879 0.6538; neighbours 2 O at 1.15 Å
O ×4 at 0.5852 0.1988 0.4077; neighbours 2 U at 1.93–2.33 Å
O ×4 at 0.6766 0.0549 0.5956; neighbours 2 U at 1.93–2.33 Å
O ×4 at 0.7575 0.7141 0.3956; neighbours 1 C at 1.16 Å, 1 U at 2.81 Å
O ×4 at 0.8583 0.5392 0.6006; neighbours 1 C at 1.16 Å, 1 U at 2.76 Å
O ×4 at 0.3272 0.9168 0.2917; neighbours 1 C at 1.16 Å
O ×4 at 0.5295 0.3308 0.7084; neighbours 1 C at 1.15 Å
O ×4 at 0.4799 0.6268 0.5009; neighbours 1 U at 1.86 Å
Volume 147.0 Å³ per formula unit, formation energy -1927 kJ/mol

U3C6O16
Space group I-43m (No. 217), 200 atoms in the conventional cell
Cell: a = 17.049 Å
U ×24 at 0.3851 0.7685 0.7685; neighbours 7 O at 1.76–2.55 Å
C ×48 at 0.9373 0.2498 0.5016; neighbours 1 O at 1.21 Å, 2 C at 1.51 Å
O ×24 at 0.8455 0.1545 0.3373; neighbours 2 U at 2.37 Å
O ×24 at 0.4313 0.7030 0.7030; neighbours 1 U at 1.76 Å
O ×24 at 0.3500 0.8377 0.8377; neighbours 1 U at 1.77 Å
O ×48 at 0.9974 0.2509 0.3662; neighbours 1 C at 1.21 Å, 1 U at 2.55 Å
O ×8 at 0.7647 0.2353 0.2353; neighbours 3 U at 2.20 Å
Volume 619.4 Å³ per formula unit, formation energy -3597 kJ/mol